Crystal structures of Cs6Fe2O5 (calculated, ±2 kcal/mol)

1) Cm, 325.3 Å³ per formula unit, relative energy 0.0 kcal/mol; a = 7.383 Å, b = 12.218 Å, c = 7.245 Å, β = 95.5 °
   Cs: 4 to 5 O at 2.86–3.40 Å
   Fe: 3 O at 1.85–1.90 Å
   O: 1 to 2 Fe at 1.85–1.90 Å, 3 to 6 Cs at 2.86–3.40 Å
2) C2/m, 324.8 Å³ per formula unit, relative energy 0.2 kcal/mol; a = 7.328 Å, b = 12.281 Å, c = 7.238 Å, β = 94.2 °
   Cs: 4 to 5 O at 2.87–3.51 Å
   Fe: 3 O at 1.85–1.90 Å
   O: 1 to 2 Fe at 1.85–1.90 Å, 4 to 6 Cs at 2.87–3.51 Å


Crystal structures of CsAc3 (±0.6 kcal/mol)

A) P6_3/mmc, 193.4 Å³ per formula unit, energy above the lowest 0.0 kcal/mol
   Cs: 12 Ac at 4.11 Å, 6 Cs at 5.78 Å
   Ac: 8 Ac at 3.95–4.30 Å, 4 Cs at 4.11 Å
B) Pm-3m, 191.5 Å³ per formula unit, energy above the lowest 1.9 kcal/mol
   Cs: 12 Ac at 4.08 Å, 6 Cs at 5.76 Å
   Ac: 4 Cs at 4.08 Å, 8 Ac at 4.08 Å


Crystal structures of CsAgCl2

A) P4/nmm, 121.2 Å³ per formula unit, energy above the lowest 0.5 kcal/mol
   Cs: 9 Cl at 3.37–3.80 Å
   Ag: 5 Cl at 2.50–2.69 Å
   Cl: 1 Ag at 2.50 Å, 5 Cs at 3.37–3.59 Å
   Cl: 4 Ag at 2.69 Å, 4 Cs at 3.80 Å
B) Cmcm, 115.0 Å³ per formula unit, energy above the lowest 0.0 kcal/mol
   Cs: 8 Cl at 3.43–3.58 Å
   Ag: 5 Cl at 2.52–2.83 Å
   Cl: 4 Ag at 2.62–2.83 Å, 2 Cs at 3.43 Å
   Cl: 1 Ag at 2.52 Å, 6 Cs at 3.54–3.58 Å


Crystal structures of CsAl (±1.3 kJ/mol)

A) P2_1/c, 92.3 Å³ per formula unit, energy above the lowest 0.0 kJ/mol; a = 4.712 Å, b = 7.017 Å, c = 11.166 Å, β = 90.2 °
   Cs (0.249, 0.447, 0.672): 7 Al at 3.91–4.20 Å, 8 Cs at 4.57–4.71 Å
   Al (0.249, 0.554, 0.017): 2 Al at 2.50 Å, 7 Cs at 3.91–4.20 Å
B) Fd-3m, 68.2 Å³ per formula unit, energy above the lowest 39.2 kJ/mol; a = 8.173 Å; origin choice 2
   Cs (0.375, 0.875, 0.375): 16 Cs at 3.54–5.78 Å, 10 Al at 3.54–4.09 Å
   Al (0.625, 0.125, 0.125): 10 Cs at 3.54–4.09 Å